Polymorphs of NaTl2Sn (computed, ±0.6 kcal/mol)

A) Fm-3m, 105.8 Å³ per formula unit, energy above the lowest 0.0 kcal/mol
   Na: 8 Tl at 3.25 Å, 6 Sn at 3.75 Å
   Tl: 4 Sn at 3.25 Å, 4 Na at 3.25 Å
   Sn: 8 Tl at 3.25 Å, 6 Na at 3.75 Å

B) I4/mmm, 106.0 Å³ per formula unit, energy above the lowest 0.0 kcal/mol
   Na: 8 Tl at 3.25 Å, 6 Sn at 3.74–3.79 Å
   Tl: 4 Na at 3.25 Å, 4 Sn at 3.25 Å
   Sn: 8 Tl at 3.25 Å, 6 Na at 3.74–3.79 Å


Polymorphs of NaTl3 (±3 kJ/mol)

1) I4/mmm, 105.2 Å³ per formula unit, energy above the lowest 3.4 kJ/mol
   Na: 12 Tl at 3.32–3.35 Å
   Tl: 8 Tl at 3.32–3.35 Å, 4 Na at 3.35 Å
   Tl: 4 Na at 3.32 Å, 8 Tl at 3.35 Å
2) P6_3/mmc, 105.2 Å³ per formula unit, energy above the lowest 0.0 kJ/mol
   Na: 12 Tl at 3.31–3.37 Å
   Tl: 8 Tl at 3.30–3.38 Å, 4 Na at 3.31–3.37 Å


Polymorphs of NaTlO (±7 meV/atom)

1) Pm, 58.8 Å³ per formula unit, energy above the lowest 57 meV/atom; a = 6.054 Å, b = 3.488 Å, c = 11.351 Å, β = 101.3 °
   Na: 3 O at 2.25–2.41 Å
   Tl: 3 O at 2.25–3.00 Å
   O: 1 to 5 Na at 2.25–2.41 Å, 1 to 5 Tl at 2.25–3.00 Å

2) P6_3mc, 58.4 Å³ per formula unit, energy above the lowest 0 meV/atom; a = 3.448 Å, c = 11.334 Å
   Na: 3 O at 2.29 Å
   Tl: 3 O at 2.44 Å
   O: 3 Na at 2.29 Å, 3 Tl at 2.44 Å